Crystal structures (calculated, ±0.7 kcal/mol per atom)

### SrZn2As2O8
Space group P2_1/c (No. 14), 52 atoms in the conventional cell
Cell: a = 8.558 Å, b = 9.710 Å, c = 9.259 Å, β = 92.08 °
Sr ×4 at 0.7518 0.9167 0.3858; neighbours 8 O at 2.54–3.35 Å
Zn ×4 at 0.0768 0.6849 0.5475; neighbours 4 O at 1.92–1.97 Å
Zn ×4 at 0.5720 0.9277 0.7784; neighbours 4 O at 1.93–1.98 Å
As ×4 at 0.0594 0.4176 0.7518; neighbours 4 O at 1.67 Å
As ×4 at 0.5483 0.2040 0.9379; neighbours 4 O at 1.67–1.69 Å
O ×4 at 0.2378 0.4351 0.8324; neighbours 1 As at 1.68 Å, 1 Zn at 1.96 Å, 1 Sr at 2.61 Å
O ×4 at 0.2850 0.6313 0.5020; neighbours 1 As at 1.67 Å, 1 Zn at 1.92 Å
O ×4 at 0.9310 0.7007 0.3791; neighbours 1 As at 1.67 Å, 1 Zn at 1.97 Å, 1 Sr at 2.60 Å
O ×4 at 0.5836 0.7063 0.4319; neighbours 1 As at 1.68 Å, 1 Zn at 1.93 Å, 1 Sr at 2.54 Å
O ×4 at 0.0601 0.8751 0.6145; neighbours 1 As at 1.69 Å, 1 Zn at 1.96 Å, 2 Sr at 2.58–3.35 Å
O ×4 at 0.5278 0.8949 0.1972; neighbours 1 As at 1.69 Å, 1 Zn at 1.94 Å, 1 Sr at 2.56 Å
O ×4 at 0.9798 0.9361 0.1873; neighbours 1 As at 1.68 Å, 1 Zn at 1.96 Å, 1 Sr at 2.74 Å
O ×4 at 0.4282 0.6327 0.1180; neighbours 1 As at 1.68 Å, 1 Zn at 1.98 Å, 1 Sr at 2.60 Å
Volume 192.2 Å³ per formula unit, formation energy -613 kcal/mol

---

### NaSbSe2
Space group R-3m (No. 166), 12 atoms in the conventional cell
Cell: a = 4.074 Å, c = 20.907 Å
Na ×3 at 0.3333 0.6667 0.6667; neighbours 6 Se at 2.99 Å
Sb ×3 at 0.6667 0.3333 0.8333; neighbours 6 Se at 2.87 Å
Se ×6 at 0.0000 0.0000 0.7547; neighbours 3 Sb at 2.87 Å, 3 Na at 2.99 Å
Volume 100.2 Å³ per formula unit, formation energy -64 kcal/mol
Same arrangement of atoms: LiSnS2, AgInTe2, Ba2NF, ZrNbN2

---

### CoVO4
Space group Pnma (No. 62), 24 atoms in the conventional cell
Cell: a = 10.154 Å, b = 5.448 Å, c = 4.499 Å
V ×4 at 0.5816 0.2500 0.3863; neighbours 4 O at 1.66–1.79 Å, 1 Co at 2.61 Å
Co ×4 at 0.7583 0.2500 0.9665; neighbours 6 O at 1.86–1.96 Å, 1 V at 2.61 Å
O ×8 at 0.6734 0.0055 0.2226; neighbours 1 V at 1.79 Å, 2 Co at 1.90–1.96 Å
O ×4 at 0.9179 0.2500 0.1745; neighbours 1 V at 1.68 Å, 1 Co at 1.87 Å
O ×4 at 0.6017 0.2500 0.7530; neighbours 1 V at 1.66 Å, 1 Co at 1.86 Å
Volume 62.2 Å³ per formula unit, formation energy -243 kcal/mol

---

### Li2VP4O12
Space group P2_1/c (No. 14), 76 atoms in the conventional cell
Cell: a = 7.023 Å, b = 11.106 Å, c = 12.757 Å, β = 103.83 °
Li ×4 at 0.3241 0.9021 0.3028; neighbours 5 O at 2.04–2.29 Å
Li ×4 at 0.6535 0.1267 0.4229; neighbours 4 O at 1.91–2.38 Å
V ×4 at 0.0036 0.7377 0.6652; neighbours 6 O at 2.09–2.17 Å
P ×4 at 0.0229 0.2856 0.0838; neighbours 4 O at 1.48–1.59 Å
P ×4 at 0.3819 0.5981 0.2867; neighbours 4 O at 1.48–1.59 Å
P ×4 at 0.3946 0.2415 0.0355; neighbours 4 O at 1.47–1.60 Å
P ×4 at 0.9946 0.9513 0.8232; neighbours 4 O at 1.48–1.60 Å
O ×4 at 0.2538 0.2976 0.1045; neighbours 2 P at 1.59 Å
O ×4 at 0.5357 0.6205 0.3981; neighbours 2 P at 1.59–1.60 Å
O ×4 at 0.4667 0.5238 0.2125; neighbours 1 P at 1.48 Å, 2 Li at 2.04–2.08 Å
O ×4 at 0.4399 0.8280 0.4538; neighbours 1 P at 1.49 Å, 2 Li at 1.91–2.07 Å
O ×4 at 0.7164 0.7056 0.5731; neighbours 1 P at 1.47 Å, 1 V at 2.11 Å
O ×4 at 0.6981 0.2831 0.7611; neighbours 1 P at 1.50 Å, 1 V at 2.14 Å, 2 Li at 2.20–2.38 Å
O ×4 at 0.7804 0.4766 0.6737; neighbours 2 P at 1.59 Å
O ×4 at 0.0321 0.6577 0.8227; neighbours 1 P at 1.48 Å, 1 V at 2.16 Å, 1 Li at 2.23 Å
O ×4 at 0.9295 0.3287 0.9724; neighbours 1 P at 1.49 Å, 1 Li at 1.95 Å, 1 V at 2.17 Å
O ×4 at 0.9033 0.0611 0.8556; neighbours 1 P at 1.48 Å, 1 V at 2.10 Å, 1 Li at 2.29 Å
O ×4 at 0.0135 0.8557 0.9187; neighbours 2 P at 1.59 Å
O ×4 at 0.8962 0.8957 0.7183; neighbours 1 P at 1.49 Å, 1 V at 2.09 Å
Volume 241.5 Å³ per formula unit, formation energy -1086 kcal/mol

---

### Ba3Se
Space group P4/mmm (No. 123), 4 atoms in the conventional cell
Cell: a = 5.263 Å, c = 5.234 Å
Ba ×1 at 0.0000 0.0000 0.0000; neighbours 4 Se at 3.72 Å
Ba ×2 at 0.0000 0.5000 0.5000; neighbours 4 Se at 3.71 Å
Se ×1 at 0.5000 0.5000 0.0000; neighbours 12 Ba at 3.71 Å
Volume 144.9 Å³ per formula unit, formation energy -54 kcal/mol

---

### Cu3DySe3
Space group R-3 (No. 148), 42 atoms in the conventional cell
Cell: a = 6.956 Å, c = 19.591 Å
Dy ×6 at 0.6667 0.3333 0.1671; neighbours 6 Se at 2.84 Å
Cu ×18 at 0.9829 0.6652 0.2919; neighbours 4 Se at 2.43–2.50 Å
Se ×18 at 0.0084 0.6654 0.0857; neighbours 4 Cu at 2.43–2.50 Å, 2 Dy at 2.84 Å
Volume 136.8 Å³ per formula unit, formation energy -156 kcal/mol
Same arrangement of atoms: Cu3ScS3, Cu3LuS3, Cu3HoS3, Cu3TbSe3